Relaxed crystal structure (calculated, from a machine-learned potential, ±3 kJ/mol per atom)

### ZnTi2S5
Space group P-1 (No. 2), 16 atoms in the conventional cell
Cell: a = 3.429 Å, b = 6.060 Å, c = 14.923 Å, α = 86.16 °, β = 84.71 °, γ = 81.86 °
Ti ×2 at 0.7313 0.0552 0.5980; neighbours 6 S at 2.29–2.55 Å
Ti ×2 at 0.2750 0.9707 0.1077; neighbours 6 S at 2.27–2.78 Å
Zn ×2 at 0.7625 0.4858 0.7600; neighbours 4 S at 2.30–2.39 Å
S ×2 at 0.2516 0.1324 0.2483; neighbours 1 Zn at 2.30 Å, 2 Ti at 2.36–2.49 Å
S ×2 at 0.2822 0.7985 0.5569; neighbours 3 Ti at 2.33–2.48 Å
S ×2 at 0.2984 0.7971 0.9559; neighbours 3 Ti at 2.27–2.55 Å
S ×2 at 0.2610 0.3341 0.8575; neighbours 2 Ti at 2.33–2.78 Å, 2 Zn at 2.39 Å
S ×2 at 0.9030 0.6790 0.3672; neighbours 2 Ti at 2.29–2.55 Å, 1 Zn at 2.33 Å
Volume 152.6 Å³ per formula unit, formation energy -884 kJ/mol